# Isostructural QMnSi, Q = Tb, Dy, Ho, Er, Tm and Lu, Pnma (No. 62) (computed, ±1.2 kcal/mol per atom)

| compound | a (Å) | b (Å) | c (Å) | volume per formula unit (Å³) | Q–Si distance (Å) | formation energy from the elements (kcal/mol) |
| --- | --- | --- | --- | --- | --- | --- |
| TbMnSi | 7.010 | 4.082 | 7.988 | 57.1 | 2.96 | -42 |
| DyMnSi | 6.971 | 4.066 | 7.945 | 56.3 | 2.94 | -43 |
| HoMnSi | 6.939 | 4.044 | 7.930 | 55.6 | 2.93 | -43 |
| ErMnSi | 6.913 | 4.017 | 7.925 | 55.0 | 2.91 | -44 |
| TmMnSi | 6.888 | 3.999 | 7.895 | 54.4 | 2.90 | -43 |
| LuMnSi | 6.845 | 3.950 | 7.851 | 53.1 | 2.86 | -42 |


# Crystal structures of Mg6MnSi (±5 kJ/mol)

a) Amm2, 159.4 Å³ per formula unit, relative energy 3.5 kJ/mol
   Mg: 8 Mg at 3.03–3.05 Å, 2 Mn at 3.04–3.07 Å, 2 Si at 3.04–3.07 Å
   Mg: 8 Mg at 3.01–3.11 Å, 2 Mn at 3.03 Å, 2 Si at 3.04 Å
   Mg: 2 Mn at 3.00 Å, 10 Mg at 3.01–3.11 Å
   Mg: 2 Si at 3.00 Å, 10 Mg at 3.01–3.11 Å
   Mn: 10 Mg at 3.00–3.07 Å, 2 Si at 3.04 Å
   Si: 10 Mg at 3.00–3.07 Å, 2 Mn at 3.04 Å

b) Amm2, 158.8 Å³ per formula unit, relative energy 0.0 kJ/mol
   Mg: 2 Mn at 2.98–3.14 Å, 2 Si at 3.02 Å, 8 Mg at 3.02–3.12 Å
   Mg: 10 Mg at 3.01–3.06 Å, 2 Mn at 3.08 Å
   Mg: 1 Si at 2.94 Å, 2 Mn at 3.00 Å, 8 Mg at 3.01–3.14 Å
   Mg: 10 Mg at 3.01–3.08 Å, 2 Si at 3.08 Å
   Mn: 2 Si at 2.93 Å, 10 Mg at 2.98–3.14 Å
   Si: 2 Mn at 2.93 Å, 8 Mg at 2.94–3.08 Å


# Crystal structures of Li2MnSiO4 (±1.2 kcal/mol)

1) Pmn2_1, 82.9 Å³ per formula unit, relative energy 0.0 kcal/mol
   Li: 4 O at 1.93–1.99 Å
   Mn: 4 O at 2.05–2.08 Å
   Si: 4 O at 1.63 Å
   O: 1 Si at 1.63 Å, 2 Li at 1.93 Å, 1 Mn at 2.06 Å
   O: 1 Si at 1.64 Å, 2 Li at 1.99 Å, 1 Mn at 2.08 Å
   O: 1 Si at 1.63 Å, 2 Li at 1.94–1.96 Å, 1 Mn at 2.05 Å
2) C222_1, 87.6 Å³ per formula unit, relative energy 3.8 kcal/mol
   Li: 4 O at 1.89–2.03 Å
   Li: 4 O at 1.99–2.03 Å
   Mn: 4 O at 2.01–2.06 Å
   Si: 4 O at 1.63 Å
   O: 1 Si at 1.63 Å, 2 Li at 1.89–2.03 Å, 1 Mn at 2.01 Å
   O: 1 Si at 1.63 Å, 2 Li at 1.99–2.03 Å, 1 Mn at 2.06 Å
3) P2_1/c, 86.1 Å³ per formula unit, relative energy 2.3 kcal/mol
   Li: 4 O at 1.92–2.01 Å
   Li: 4 O at 1.91–2.10 Å
   Mn: 4 O at 2.02–2.09 Å
   Si: 4 O at 1.63–1.64 Å
   O: 1 Si at 1.64 Å, 2 Li at 2.01–2.10 Å, 1 Mn at 2.09 Å
   O: 1 Si at 1.63 Å, 2 Li at 1.95–1.99 Å, 1 Mn at 2.02 Å
   O: 1 Si at 1.63 Å, 2 Li at 1.94–2.02 Å, 1 Mn at 2.03 Å
   O: 1 Si at 1.63 Å, 2 Li at 1.91 Å, 1 Mn at 2.03 Å